# Isostructural ZCr2Si2, Z = Ce, Nd, Sm, Gd, Tb, Dy, Ho, Er, Tm, Yb and Lu, I4/mmm (No. 139) (computed, from a machine-learned potential, ±0.05 eV per atom)

compound	a (Å)	c (Å)	volume per formula unit (Å³)	Z–Si distance (Å)	formation energy from the elements (eV per formula unit)
CeCr2Si2	3.968	10.723	84.4	3.07	-2.34
NdCr2Si2	3.954	10.779	84.3	3.06	-2.29
SmCr2Si2	3.921	10.743	82.6	3.03	-2.33
GdCr2Si2	3.905	10.706	81.7	3.02	-2.37
TbCr2Si2	3.881	10.692	80.5	3.00	-2.40
DyCr2Si2	3.870	10.681	80.0	2.99	-2.41
HoCr2Si2	3.859	10.672	79.5	2.98	-2.41
ErCr2Si2	3.849	10.658	79.0	2.97	-2.41
TmCr2Si2	3.843	10.640	78.6	2.97	-2.37
YbCr2Si2	3.839	10.696	78.8	2.97	-1.74
LuCr2Si2	3.834	10.585	77.8	2.96	-2.36

# Isostructural ACrO3, A = Ce, Pr, Eu, Gd and Yb, Pm-3m (No. 221) (±3 kJ/mol per atom)

| compound | a (Å) | A–O distance (Å) | formation energy from the elements (kJ/mol) |
| --- | --- | --- | --- |
| CeCrO3 | 3.839 | 2.71 | -1492 |
| PrCrO3 | 3.828 | 2.71 | -1475 |
| EuCrO3 | 3.799 | 2.69 | -1354 |
| GdCrO3 | 3.794 | 2.68 | -1432 |
| YbCrO3 | 3.762 | 2.66 | -1309 |

# Isostructural TCrS3, T = La, Ce, Nd and Sm, Pnma (No. 62)

- LaCrS3: a 7.766 Å, b 3.802 Å, c 13.129 Å, formation energy from the elements -841 kJ/mol
- CeCrS3: a 7.711 Å, b 3.769 Å, c 13.021 Å, formation energy from the elements -834 kJ/mol
- NdCrS3: a 7.654 Å, b 3.750 Å, c 12.925 Å, formation energy from the elements -820 kJ/mol
- SmCrS3: a 7.628 Å, b 3.728 Å, c 12.856 Å, formation energy from the elements -806 kJ/mol

# Isostructural TCu, T = La, Ce, Pr, Nd and Sm, Pnma (No. 62) (±0.05 eV/atom)

| compound | a (Å) | b (Å) | c (Å) | volume per formula unit (Å³) | T–Cu distance (Å) | formation energy from the elements (eV/atom) |
| --- | --- | --- | --- | --- | --- | --- |
| LaCu | 7.355 | 4.560 | 5.888 | 49.4 | 3.01 | -0.134 |
| CeCu | 7.202 | 4.540 | 5.784 | 47.3 | 2.97 | -0.148 |
| PrCu | 7.249 | 4.513 | 5.676 | 46.4 | 2.95 | -0.170 |
| NdCu | 7.200 | 4.506 | 5.639 | 45.7 | 2.94 | -0.173 |
| SmCu | 7.153 | 4.459 | 5.604 | 44.7 | 2.92 | -0.194 |

# Isostructural RCu2In, R = La, Ce, Pr and Gd, Fm-3m (No. 225) (±0.05 eV per atom)

compound  a (Å)  volume per formula unit (Å³)  R–Cu distance (Å)  energy of formation (eV per formula unit)
LaCu2In   6.822  79.4                          2.95               -1.39
CeCu2In   6.708  75.4                          2.90               -1.54
PrCu2In   6.717  75.8                          2.91               -1.56
GdCu2In   6.606  72.1                          2.86               -1.59

# Isostructural RCu5In7, R = Ce, Nd, Tb and Dy, Imm2 (No. 44) (±5 kJ/mol per atom)

CeCu5In7: a 5.520 Å; b 9.352 Å; c 9.317 Å; R–In distance 3.15 Å; energy of formation -300 kJ/mol. NdCu5In7: a 5.512 Å; b 9.317 Å; c 9.284 Å; R–In distance 3.14 Å; energy of formation -297 kJ/mol. TbCu5In7: a 5.499 Å; b 9.278 Å; c 9.242 Å; R–In distance 3.11 Å; energy of formation -268 kJ/mol. DyCu5In7: a 5.492 Å; b 9.278 Å; c 9.241 Å; R–In distance 3.11 Å; energy of formation -262 kJ/mol.